Relaxed crystal structures (calculated, ±0.05 eV/atom)

La9InSi3S21
Space group R3 (No. 146), 204 atoms in the conventional cell
Cell: a = 17.870 Å, c = 17.190 Å
La ×9 at 0.8322 0.2986 0.0860
La ×9 at 0.8188 0.2959 0.7483
La ×9 at 0.4957 0.6267 0.7449
La ×9 at 0.8471 0.0367 0.9155
La ×9 at 0.5025 0.3702 0.9121
La ×9 at 0.5037 0.3722 0.5850
In ×3 at 0.6667 0.3333 0.4952
In ×3 at 0.6667 0.3333 0.9953
Si ×9 at 0.0005 0.6696 0.7768
Si ×9 at 0.6641 0.6630 0.9434
S ×9 at 0.7762 0.3067 0.5739
S ×9 at 0.1173 0.9713 0.9125
S ×9 at 0.7770 0.3068 0.9157
S ×9 at 0.2249 0.6958 0.7487
S ×9 at 0.5556 0.3573 0.0744
S ×9 at 0.5487 0.3624 0.7456
S ×9 at 0.9974 0.6692 0.9885
S ×9 at 0.6650 0.6598 0.8218
S ×9 at 0.9728 0.4261 0.6555
S ×9 at 0.3132 0.0978 0.9909
S ×9 at 0.9804 0.4354 0.9912
S ×9 at 0.0250 0.5730 0.8234
S ×9 at 0.6919 0.9029 0.8246
S ×9 at 0.3505 0.2317 0.8232
Volume 792.3 Å³ per formula unit, formation energy −1.983 eV/atom

---

La2InSi2
Space group Pbam (No. 55), 20 atoms in the conventional cell
Cell: a = 7.549 Å, b = 14.836 Å, c = 4.424 Å
La ×4 at 0.2483 0.0343 0.5000
La ×4 at 0.1108 0.2828 0.5000
In ×4 at 0.4334 0.3742 0.0000
Si ×4 at 0.0524 0.4244 0.0000
Si ×4 at 0.3201 0.1845 0.0000
Volume 123.8 Å³ per formula unit, formation energy −0.751 eV/atom

---

La2In3Sn3
Space group Pmmm (No. 47), 8 atoms in the conventional cell
Cell: a = 4.729 Å, b = 4.792 Å, c = 9.320 Å
La ×2 at 0.5000 0.0000 0.2469
In ×2 at 0.0000 0.5000 0.2535
In ×1 at 0.5000 0.5000 0.5000
Sn ×1 at 0.5000 0.5000 0.0000
Sn ×1 at 0.0000 0.0000 0.5000
Sn ×1 at 0.0000 0.0000 0.0000
Volume 211.2 Å³ per formula unit, formation energy −0.635 eV/atom